## Relaxed crystal structures (calculated, ±3 kJ/mol per atom)

LiFeF4
Space group P2_1/c (No. 14), 24 atoms in the conventional cell
Cell: a = 6.372 Å, b = 3.860 Å, c = 12.304 Å, β = 111.13 °
Li ×4; neighbours 4 F at 1.81–1.92 Å
Fe ×4; neighbours 6 F at 1.81–2.25 Å
F ×4; neighbours 1 Li at 1.81 Å, 1 Fe at 1.83 Å
F ×4; neighbours 3 Fe at 1.99–2.25 Å
F ×4; neighbours 1 Fe at 1.81 Å, 1 Li at 1.82 Å
F ×4; neighbours 1 Fe at 1.89 Å, 2 Li at 1.91 Å
Volume 70.6 Å³ per formula unit, formation energy -1575 kJ/mol

---

Na22CaFe6P12O48F6
Space group P3 (No. 143), 95 atoms in the conventional cell
Cell: a = 13.653 Å, c = 6.792 Å
Na ×3; neighbours 7 O at 2.23–3.01 Å
Na ×3; neighbours 7 O at 2.23–2.95 Å
Na ×1; neighbours 3 O at 2.36 Å, 3 F at 2.43 Å
Na ×1; neighbours 3 O at 2.40 Å, 3 F at 2.41 Å
Na ×1; neighbours 6 O at 2.49 Å
Na ×3; neighbours 5 O at 2.26–2.55 Å, 1 F at 2.32 Å
Na ×3; neighbours 6 O at 2.25–3.01 Å, 1 F at 2.44 Å
Na ×1; neighbours 3 F at 2.31 Å, 6 O at 2.44–2.87 Å
Na ×3; neighbours 5 O at 2.26–2.90 Å, 2 F at 2.30–2.69 Å
Na ×3; neighbours 2 F at 2.25–2.55 Å, 5 O at 2.26–3.00 Å
Ca ×1; neighbours 6 O at 2.38 Å
Fe ×3; neighbours 5 O at 1.94–2.05 Å, 1 F at 2.04 Å
Fe ×3; neighbours 5 O at 1.93–2.11 Å, 1 F at 1.98 Å
P ×3; neighbours 4 O at 1.50–1.57 Å
P ×3; neighbours 4 O at 1.50–1.56 Å
P ×3; neighbours 4 O at 1.51–1.56 Å
P ×3; neighbours 4 O at 1.51–1.55 Å
O ×3; neighbours 1 P at 1.52 Å, 2 Na at 2.23–2.49 Å, 1 Ca at 2.39 Å
O ×3; neighbours 1 P at 1.52 Å, 2 Na at 2.23–2.49 Å, 1 Ca at 2.38 Å
O ×3; neighbours 1 P at 1.55 Å, 1 Fe at 1.96 Å, 2 Na at 2.38–2.50 Å
O ×3; neighbours 1 P at 1.56 Å, 1 Fe at 1.94 Å, 2 Na at 2.41–2.50 Å
O ×3; neighbours 1 P at 1.53 Å, 1 Fe at 1.93 Å, 1 Na at 2.29 Å
O ×3; neighbours 1 P at 1.55 Å, 1 Fe at 1.96 Å, 2 Na at 2.35–2.44 Å
O ×3; neighbours 1 P at 1.50 Å, 4 Na at 2.26–3.01 Å
O ×3; neighbours 1 P at 1.50 Å, 3 Na at 2.25–2.90 Å
O ×3; neighbours 1 P at 1.51 Å, 3 Na at 2.26–2.40 Å
O ×3; neighbours 1 P at 1.51 Å, 3 Na at 2.26–2.36 Å
O ×3; neighbours 1 P at 1.56 Å, 1 Fe at 2.05 Å, 3 Na at 2.42–2.59 Å
O ×3; neighbours 1 P at 1.54 Å, 1 Fe at 2.11 Å, 3 Na at 2.38–2.62 Å
O ×3; neighbours 1 P at 1.54 Å, 1 Fe at 1.99 Å, 2 Na at 2.41–2.55 Å
O ×3; neighbours 1 P at 1.54 Å, 1 Fe at 2.02 Å, 3 Na at 2.44–2.87 Å
O ×3; neighbours 1 P at 1.57 Å, 1 Fe at 1.98 Å, 3 Na at 2.42–3.01 Å
O ×3; neighbours 1 P at 1.56 Å, 1 Fe at 2.02 Å, 3 Na at 2.37–2.95 Å
F ×3; neighbours 1 Fe at 2.04 Å, 5 Na at 2.30–2.69 Å
F ×3; neighbours 1 Fe at 1.98 Å, 4 Na at 2.25–2.55 Å
Volume 1096.5 Å³ per formula unit, formation energy -23262 kJ/mol